Crystal structures (computed, ±0.7 kcal/mol per atom)

RbO2
Space group I4/mmm (No. 139), 6 atoms in the conventional cell
Cell: a = 4.087 Å, c = 7.007 Å
Rb ×2 at 0.5000 0.5000 0.5000
O ×4 at 0.0000 0.0000 0.4045
Volume 58.5 Å³ per formula unit, formation energy -66 kcal/mol

CdC3N5S3
Space group P2_12_12_1 (No. 19), 48 atoms in the conventional cell
Cell: a = 7.708 Å, b = 9.884 Å, c = 13.362 Å
Cd ×4 at 0.6913 0.9866 0.8079
C ×4 at 0.3684 0.2109 0.8008
C ×4 at 0.5334 0.9063 0.0270
C ×4 at 0.2141 0.7615 0.5930
S ×4 at 0.2276 0.3325 0.8285
S ×4 at 0.4232 0.9165 0.1322
S ×4 at 0.2897 0.9017 0.5443
N ×4 at 0.2484 0.8534 0.8293
N ×4 at 0.4619 0.1210 0.7838
N ×4 at 0.6091 0.8986 0.9515
N ×4 at 0.1656 0.6588 0.6271
N ×4 at 0.1205 0.8906 0.8528
Volume 254.5 Å³ per formula unit, formation energy 75 kcal/mol